# Crystal structure (calculated, ±0.03 eV/atom)

CoMn3P6O24
Space group R3 (No. 146), 102 atoms in the conventional cell
Cell: a = 7.969 Å, c = 21.292 Å
Mn ×3; neighbours 6 O at 1.86–1.89 Å
Mn ×3; neighbours 6 O at 1.85 Å
Mn ×3; neighbours 6 O at 1.86–1.89 Å
Co ×3; neighbours 6 O at 1.83 Å
P ×9; neighbours 4 O at 1.52–1.56 Å
P ×9; neighbours 4 O at 1.52–1.55 Å
O ×9; neighbours 1 P at 1.53 Å, 1 Mn at 1.86 Å
O ×9; neighbours 1 P at 1.52 Å, 1 Mn at 1.85 Å
O ×9; neighbours 1 P at 1.52 Å, 1 Mn at 1.89 Å
O ×9; neighbours 1 P at 1.56 Å, 1 Co at 1.83 Å
O ×9; neighbours 1 P at 1.52 Å, 1 Mn at 1.86 Å
O ×9; neighbours 1 P at 1.55 Å, 1 Co at 1.85 Å
O ×9; neighbours 1 P at 1.52 Å, 1 Mn at 1.89 Å
O ×9; neighbours 1 P at 1.53 Å, 1 Mn at 1.86 Å
Volume 390.4 Å³ per formula unit, formation energy -1.922 eV/atom

# Crystal structures (±5 kJ/mol per atom)

### MgFe6O6F6
Space group Pm (No. 6), 19 atoms in the conventional cell
Cell: a = 5.105 Å, b = 2.964 Å, c = 14.221 Å, β = 98.92 °
Mg ×1 at 0.5239 0.0000 0.3351
Fe ×1 at 0.0788 0.0000 0.9831
Fe ×1 at 0.0212 0.0000 0.3297
Fe ×1 at 0.9387 0.0000 0.6816
Fe ×1 at 0.5885 0.5000 0.1348
Fe ×1 at 0.4161 0.5000 0.5342
Fe ×1 at 0.4456 0.5000 0.8290
O ×1 at 0.1994 0.5000 0.9224
O ×1 at 0.2843 0.0000 0.7626
O ×1 at 0.3742 0.0000 0.0859
O ×1 at 0.2974 0.0000 0.4352
O ×1 at 0.6176 0.0000 0.5877
O ×1 at 0.7333 0.0000 0.2273
F ×1 at 0.2899 0.5000 0.2729
F ×1 at 0.1049 0.5000 0.5962
F ×1 at 0.6896 0.0000 0.9082
F ×1 at 0.7586 0.5000 0.3900
F ×1 at 0.7674 0.5000 0.7566
F ×1 at 0.8846 0.5000 0.0609
Volume 212.6 Å³ per formula unit, formation energy −3885 kJ/mol

---

### Cu6AuN2
Space group P4/mmm (No. 123), 9 atoms in the conventional cell
Cell: a = 3.846 Å, c = 7.754 Å
Cu ×1 at 0.5000 0.5000 0.0000
Cu ×1 at 0.5000 0.5000 0.5000
Cu ×4 at 0.5000 0.0000 0.2499
Au ×1 at 0.0000 0.0000 0.0000
N ×2 at 0.5000 0.5000 0.2585
Volume 114.7 Å³ per formula unit, formation energy 194 kJ/mol

---

### ZnCl3
Space group C2/m (No. 12), 16 atoms in the conventional cell
Cell: a = 17.345 Å, b = 3.009 Å, c = 9.110 Å, β = 117.31 °
Zn ×4 at 0.8911 0.5000 0.6629
Cl ×4 at 0.9631 0.5000 0.2663
Cl ×4 at 0.8304 0.0000 0.4416
Cl ×4 at 0.1209 0.0000 0.1497
Volume 105.6 Å³ per formula unit, formation energy −280 kJ/mol

---

### Lu2TcPd
Space group Fm-3m (No. 225), 16 atoms in the conventional cell
Cell: a = 6.708 Å
Lu ×8 at 0.2500 0.7500 0.7500
Tc ×4 at 0.5000 0.0000 0.5000
Pd ×4 at 0.0000 0.0000 0.5000
Volume 75.5 Å³ per formula unit, formation energy −175 kJ/mol

---

### LiMoO2
Space group Pnnm (No. 58), 8 atoms in the conventional cell
Cell: a = 5.123 Å, b = 5.222 Å, c = 2.690 Å
Li ×2 at 0.5000 0.0000 0.5000
Mo ×2 at 0.5000 0.5000 0.5000
O ×4 at 0.8163 0.2526 0.5000
Volume 36.0 Å³ per formula unit, formation energy −718 kJ/mol

---

### MgCu3Ti4O12
Space group Im-3 (No. 204), 40 atoms in the conventional cell
Cell: a = 7.330 Å
Mg ×2 at 0.0000 0.0000 0.0000
Ti ×8 at 0.2500 0.2500 0.2500
Cu ×6 at 0.5000 0.5000 0.0000
O ×24 at 0.3228 0.8011 0.5000
Volume 196.9 Å³ per formula unit, formation energy −4773 kJ/mol